Crystal structure (calculated, machine-learned potential, ±3 kJ/mol per atom)

### Tl5Se3
Space group P4/n (No. 85), 32 atoms in the conventional cell, origin choice 2
Cell: a = 8.486 Å, c = 12.142 Å
Tl ×8 at 0.4146 0.8823 0.0960; neighbours 4 Se at 2.99–3.42 Å
Tl ×8 at 0.1183 0.5857 0.4068; neighbours 5 Se at 2.97–3.60 Å
Tl ×2 at 0.2500 0.2500 0.2153; neighbours 6 Se at 3.15–3.47 Å
Tl ×2 at 0.2500 0.2500 0.7254; neighbours 6 Se at 2.72–3.10 Å
Se ×8 at 0.0978 0.5807 0.7464; neighbours 8 Tl at 2.97–3.42 Å
Se ×2 at 0.7500 0.7500 0.4987; neighbours 10 Tl at 2.72–3.60 Å
Se ×2 at 0.7500 0.7500 0.0437; neighbours 6 Tl at 2.80–3.15 Å
Volume 218.6 Å³ per formula unit, formation energy -239 kJ/mol